# Relaxed crystal structures (calculated, from a machine-learned potential, ±4 kJ/mol per atom)

### AgSrTeF
Space group P4/nmm (No. 129), 8 atoms in the conventional cell, origin choice 2
Cell: a = 4.285 Å, c = 9.589 Å
Sr ×2 at 0.2500 0.2500 0.8636; neighbours 4 F at 2.51 Å, 4 Te at 3.42 Å, 4 Ag at 4.09 Å
Ag ×2 at 0.7500 0.2500 0.5000; neighbours 4 Te at 2.87 Å, 4 Ag at 3.03 Å, 4 Sr at 4.09 Å
Te ×2 at 0.2500 0.2500 0.3011; neighbours 4 Ag at 2.87 Å, 4 Sr at 3.42 Å
F ×2 at 0.7500 0.2500 0.0000; neighbours 4 Sr at 2.51 Å
Volume 88.0 Å³ per formula unit, formation energy -835 kJ/mol

### TlAgF3
Space group Pm-3m (No. 221), 5 atoms in the conventional cell
Cell: a = 4.313 Å
Tl ×1 at 0.5000 0.5000 0.5000
Ag ×1 at 0.0000 0.0000 0.0000; neighbours 6 F at 2.16 Å
F ×3 at 0.5000 0.0000 0.0000; neighbours 2 Ag at 2.16 Å
Volume 80.2 Å³ per formula unit, formation energy -661 kJ/mol

### AgUF6
Space group P4_2/mcm (No. 132), 16 atoms in the conventional cell
Cell: a = 5.295 Å, c = 9.124 Å
U ×2 at 0.0000 0.0000 0.0000; neighbours 6 F at 2.07 Å
Ag ×2 at 0.5000 0.5000 0.2500; neighbours 4 F at 2.39 Å
F ×4 at 0.2762 0.2762 0.0000; neighbours 1 U at 2.07 Å
F ×8 at 0.2022 0.2022 0.3452; neighbours 1 U at 2.07 Å, 1 Ag at 2.39 Å
Volume 127.9 Å³ per formula unit, formation energy -2350 kJ/mol

### Ag3VF6
Space group Fm-3m (No. 225), 40 atoms in the conventional cell
Cell: a = 8.429 Å
V ×4 at 0.5000 0.0000 0.0000; neighbours 6 F at 1.91 Å
Ag ×8 at 0.2500 0.7500 0.2500
Ag ×4 at 0.5000 0.0000 0.5000; neighbours 6 F at 2.31 Å
F ×24 at 0.2265 0.0000 0.5000; neighbours 1 V at 1.91 Å, 1 Ag at 2.31 Å
Volume 149.7 Å³ per formula unit, formation energy -1765 kJ/mol

### AgXeF9
Space group I4/m (No. 87), 44 atoms in the conventional cell
Cell: a = 5.535 Å, c = 20.163 Å
Ag ×4 at 0.5000 0.0000 0.0000; neighbours 4 F at 1.90 Å
Xe ×4 at 0.5000 0.5000 0.6541; neighbours 5 F at 1.83–1.85 Å
F ×16 at 0.8442 0.3071 0.9348; neighbours 1 Ag at 1.90 Å
F ×4 at 0.0000 0.0000 0.7549; neighbours 1 Xe at 1.83 Å
F ×16 at 0.7015 0.1341 0.8268; neighbours 1 Xe at 1.85 Å
Volume 154.4 Å³ per formula unit, formation energy -713 kJ/mol

### AgZnF5
Space group P-1 (No. 2), 14 atoms in the conventional cell
Cell: a = 4.897 Å, b = 5.462 Å, c = 7.792 Å, α = 106.11 °, β = 98.26 °, γ = 107.61 °
Zn ×2 at 0.4572 0.7758 0.2684; neighbours 5 F at 1.84–2.05 Å
Ag ×1 at 0.0000 0.0000 0.0000; neighbours 6 F at 1.89–2.45 Å
Ag ×1 at 0.0000 0.5000 0.5000; neighbours 6 F at 1.89–2.48 Å
F ×2 at 0.8828 0.5265 0.8027; neighbours 1 Zn at 1.84 Å, 2 Ag at 2.45–2.48 Å
F ×2 at 0.3111 0.4131 0.6105; neighbours 1 Ag at 1.89 Å, 1 Zn at 2.05 Å
F ×2 at 0.7725 0.9819 0.7763; neighbours 1 Ag at 1.89 Å, 1 Zn at 2.05 Å
F ×2 at 0.3552 0.1737 0.9360; neighbours 1 Ag at 1.92 Å, 1 Zn at 1.99 Å
F ×2 at 0.2663 0.8606 0.5359; neighbours 1 Ag at 1.92 Å, 1 Zn at 2.05 Å
Volume 92.4 Å³ per formula unit, formation energy -1067 kJ/mol

* * *

# Relaxed crystal structures (±0.05 eV per atom)

### AgZnF3
Space group Pm-3m (No. 221), 5 atoms in the conventional cell
Cell: a = 3.975 Å
Zn ×1 at 0.5000 0.5000 0.5000
Ag ×1 at 0.0000 0.0000 0.0000
F ×3 at 0.0000 0.5000 0.5000
Volume 62.8 Å³ per formula unit, formation energy -10.09 eV per formula unit
Same arrangement of atoms: LiCrO3

### Fe3Ag
Space group Pm-3m (No. 221), 4 atoms in the conventional cell
Cell: a = 3.757 Å
Fe ×3 at 0.0000 0.5000 0.5000
Ag ×1 at 0.0000 0.0000 0.0000
Volume 53.0 Å³ per formula unit, formation energy 1.26 eV per formula unit
Same arrangement of atoms: Mg3Sc, CdBi3, Co3Al, LiHo3